Mg2GDy, G = Ce, Pr, Nd, Pm and Lu, space group Fm-3m (No. 225) (calculated, from a machine-learned potential, ±0.05 eV per atom)

| compound | a (Å) | formation energy (eV per formula unit) |
| --- | --- | --- |
| Mg2CeDy | 7.651 | -0.39 |
| Mg2PrDy | 7.632 | -0.46 |
| Mg2NdDy | 7.613 | -0.45 |
| Mg2PmDy | 7.595 | -0.45 |
| Mg2LuDy | 7.474 | -0.34 |